# Crystal structures (calculated, machine-learned potential, ±5 kJ/mol per atom)

### NaH6C2PN4O4
Space group C2/c (No. 15), 72 atoms in the conventional cell
Cell: a = 8.644 Å, b = 11.873 Å, c = 6.914 Å, β = 103.05 °
Na ×4 at 0.0000 0.0000 0.5000
P ×4 at 0.5000 0.2501 0.2500
H ×8 at 0.7296 0.1536 0.4142
H ×8 at 0.5782 0.1946 0.9148
H ×8 at 0.6817 0.0805 0.8415
C ×8 at 0.7048 0.0991 0.1360
N ×8 at 0.6589 0.1639 0.2769
N ×8 at 0.6366 0.1207 0.9456
O ×8 at 0.5224 0.3096 0.4434
O ×8 at 0.8043 0.0224 0.1867
Volume 172.8 Å³ per formula unit, formation energy -1646 kJ/mol

---

### NaH3C2PN3O4
Space group P2_1/c (No. 14), 56 atoms in the conventional cell
Cell: a = 6.799 Å, b = 12.562 Å, c = 9.065 Å, β = 122.03 °
Na ×4 at 0.2048 0.0253 0.3723
P ×4 at 0.6207 0.4166 0.7453
H ×4 at 0.0291 0.1204 0.0776
H ×4 at 0.3182 0.4033 0.4402
H ×4 at 0.0222 0.3346 0.6280
C ×4 at 0.7373 0.2049 0.7643
C ×4 at 0.3614 0.2582 0.5580
N ×4 at 0.7219 0.2932 0.8423
N ×4 at 0.4091 0.3618 0.5544
N ×4 at 0.5095 0.2117 0.7299
O ×4 at 0.5233 0.4663 0.8408
O ×4 at 0.2061 0.5255 0.2755
O ×4 at 0.8588 0.1481 0.7421
O ×4 at 0.2189 0.2019 0.4422
Volume 164.1 Å³ per formula unit, formation energy -1004 kJ/mol

---

### NaH5C2PN3SO4
Space group P-1 (No. 2), 34 atoms in the conventional cell
Cell: a = 5.960 Å, b = 6.514 Å, c = 10.483 Å, α = 96.15 °, β = 91.49 °, γ = 109.61 °
Na ×2 at 0.5530 0.6412 0.2310
P ×2 at 0.0314 0.1852 0.2214
H ×2 at 0.0493 0.8266 0.1859
H ×2 at 0.9384 0.3933 0.3978
H ×2 at 0.5592 0.8500 0.4855
H ×2 at 0.8094 0.4413 0.0818
H ×2 at 0.8045 0.6237 0.9981
C ×2 at 0.2586 0.9675 0.3492
C ×2 at 0.1913 0.2866 0.4705
S ×2 at 0.7142 0.0863 0.1350
N ×2 at 0.1068 0.9652 0.2515
N ×2 at 0.0282 0.2855 0.3783
N ×2 at 0.3135 0.1424 0.4448
O ×2 at 0.2304 0.3466 0.1631
O ×2 at 0.3446 0.8212 0.3584
O ×2 at 0.7683 0.5967 0.4246
O ×2 at 0.8208 0.5941 0.0869
Volume 190.2 Å³ per formula unit, formation energy -1524 kJ/mol

---

### Na2RuH4C5N6O3
Space group Pnnm (No. 58), 84 atoms in the conventional cell
Cell: a = 6.176 Å, b = 12.019 Å, c = 15.806 Å
Na ×4 at 0.5000 0.5000 0.7478
Na ×4 at 0.0000 0.5000 0.8780
H ×8 at 0.1844 0.3027 0.7865
H ×8 at 0.0617 0.3796 0.7261
Ru ×4 at 0.5034 0.2181 0.0000
C ×4 at 0.2372 0.3188 0.0000
C ×8 at 0.6140 0.3235 0.0917
C ×8 at 0.3436 0.1320 0.9066
N ×4 at 0.7479 0.1394 0.0000
N ×4 at 0.0874 0.3772 0.0000
N ×8 at 0.6713 0.3841 0.1445
N ×8 at 0.2477 0.0895 0.8520
O ×4 at 0.9112 0.0973 0.0000
O ×8 at 0.1703 0.3797 0.7702
Volume 293.3 Å³ per formula unit, formation energy -709 kJ/mol

---

### NaH6CNSO3
Space group R-3 (No. 148), 234 atoms in the conventional cell
Cell: a = 17.485 Å, c = 9.544 Å
Na ×18 at 0.5748 0.6074 0.4285
H ×18 at 0.5566 0.4496 0.3206
H ×18 at 0.5876 0.4419 0.4697
H ×18 at 0.7588 0.2326 0.9654
H ×18 at 0.4545 0.5490 0.1546
H ×18 at 0.6992 0.6096 0.6179
H ×18 at 0.6105 0.5726 0.6890
C ×18 at 0.4210 0.7048 0.4072
S ×18 at 0.5346 0.7537 0.4130
N ×18 at 0.7058 0.2824 0.0731
O ×18 at 0.5538 0.4633 0.4184
O ×18 at 0.7921 0.2077 0.9212
O ×18 at 0.6551 0.6258 0.6415
Volume 140.4 Å³ per formula unit, formation energy -1144 kJ/mol

---

### NaH6CNSO3
Space group P1 (No. 1), 78 atoms in the conventional cell
Cell: a = 9.980 Å, b = 10.045 Å, c = 10.076 Å, α = 107.75 °, β = 108.03 °, γ = 109.37 °
Na: neighbours 4 O at 2.19–2.43 Å, 1 to 2 S at 2.87–3.50 Å
H: neighbours 0 to 1 S at 1.36–1.38 Å, 0 to 1 N at 1.03–1.05 Å, 0 to 1 O at 0.96–1.03 Å
C: neighbours 2 N at 1.33–1.47 Å, 1 S at 1.74–1.77 Å
S: neighbours 1 H at 1.36–1.38 Å, 1 C at 1.74–1.77 Å, 1 to 2 Na at 2.87–3.50 Å
N: neighbours 1 H at 1.03–1.05 Å, 2 C at 1.33–1.47 Å
O: neighbours 0 to 1 O at 1.52 Å, 1 to 2 Na at 2.19–2.43 Å, 0 to 2 H at 0.96–1.03 Å
Volume 134.5 Å³ per formula unit, formation energy -788 kJ/mol

---

### NaH8C2NS2O5
Space group C2/c (No. 15), 304 atoms in the conventional cell
Cell: a = 23.788 Å, b = 9.194 Å, c = 15.163 Å, β = 108.23 °
Na ×8 at 0.8505 0.4940 0.6195
Na ×4 at 0.5000 0.8673 0.7500
Na ×4 at 0.7500 0.7500 0.5000
H ×8 at 0.9380 0.4890 0.5404
H ×8 at 0.9625 0.6130 0.6075
H ×8 at 0.7110 0.4927 0.5096
H ×8 at 0.7338 0.5072 0.6162
H ×8 at 0.9500 0.9462 0.7667
H ×8 at 0.8768 0.8850 0.7594
H ×8 at 0.9349 0.7553 0.7686
H ×8 at 0.9512 0.0363 0.4848
H ×8 at 0.8830 0.1199 0.4187
H ×8 at 0.9466 0.2304 0.4696
H ×8 at 0.8021 0.6578 0.9203
H ×8 at 0.7643 0.7372 0.8100
H ×8 at 0.7228 0.6630 0.8799
H ×8 at 0.8564 0.2416 0.9085
H ×8 at 0.8724 0.1935 0.8045
H ×8 at 0.9315 0.2406 0.9075
C ×8 at 0.9169 0.8613 0.7420
C ×8 at 0.9232 0.1320 0.4772
C ×8 at 0.7628 0.6535 0.8598
C ×8 at 0.8856 0.2602 0.8669
S ×8 at 0.8974 0.8545 0.6205
S ×8 at 0.9027 0.1475 0.5787
S ×8 at 0.7602 0.4842 0.8057
S ×8 at 0.8801 0.4444 0.8334
N ×8 at 0.8659 0.0044 0.5826
N ×8 at 0.8152 0.4743 0.7670
O ×8 at 0.9521 0.5112 0.6062
O ×8 at 0.7461 0.5164 0.5612
O ×8 at 0.8519 0.7440 0.5888
O ×8 at 0.9509 0.8283 0.5964
O ×8 at 0.8608 0.2655 0.5651
O ×8 at 0.9563 0.1616 0.6564
O ×8 at 0.7084 0.4836 0.7238
O ×8 at 0.7622 0.3729 0.8739
O ×8 at 0.9170 0.4632 0.7742
O ×8 at 0.8960 0.5315 0.9170
Volume 196.9 Å³ per formula unit, formation energy -1433 kJ/mol

---

### NaH6C4N3SO5
Space group C2/c (No. 15), 160 atoms in the conventional cell
Cell: a = 14.336 Å, b = 9.368 Å, c = 14.378 Å, β = 115.27 °
Na ×4 at 0.5000 0.0000 0.5000
Na ×4 at 0.5000 0.0905 0.2500
H ×8 at 0.2670 0.1060 0.4492
H ×8 at 0.5040 0.6869 0.3375
H ×8 at 0.4691 0.5676 0.4106
H ×8 at 0.8039 0.8387 0.2036
H ×8 at 0.5976 0.2209 0.4447
H ×8 at 0.6730 0.1049 0.4457
C ×8 at 0.1197 0.0679 0.4398
C ×8 at 0.7238 0.7663 0.3012
C ×8 at 0.3375 0.2268 0.3449
C ×8 at 0.6760 0.8610 0.2085
S ×8 at 0.6628 0.4461 0.5364
N ×8 at 0.1905 0.1315 0.4141
N ×8 at 0.6580 0.7188 0.3331
N ×8 at 0.5224 0.6038 0.3873
O ×8 at 0.3774 0.1749 0.4328
O ×8 at 0.3815 0.2484 0.2863
O ×8 at 0.7359 0.8921 0.1635
O ×8 at 0.5876 0.9049 0.1766
O ×8 at 0.6000 0.1226 0.4249
Volume 218.3 Å³ per formula unit, formation energy -1335 kJ/mol